# Crystal structures (calculated, ±0.07 eV per atom)

### U2Ru
Space group Cmmm (No. 65), 12 atoms in the conventional cell
Cell: a = 3.899 Å, b = 15.291 Å, c = 3.856 Å
U ×4 at 0.5000 0.3354 0.0000
U ×2 at 0.0000 0.5000 0.0000
U ×2 at 0.5000 0.5000 0.5000
Ru ×4 at 0.5000 0.1717 0.5000
Volume 57.5 Å³ per formula unit, formation energy -0.16 eV per formula unit

### URu3
Space group Pm-3m (No. 221), 4 atoms in the conventional cell
Cell: a = 3.965 Å
U ×1 at 0.5000 0.5000 0.5000
Ru ×3 at 0.5000 0.0000 0.0000
Volume 62.3 Å³ per formula unit, formation energy -1.16 eV per formula unit
Same arrangement of atoms: Be3Tc, PaFe3, YbSn3, LaPt3

### URu2Zn20
Space group Fd-3m (No. 227), 184 atoms in the conventional cell, origin choice 2
Cell: a = 14.177 Å
U ×8 at 0.3750 0.8750 0.8750
Zn ×16 at 0.5000 0.7500 0.7500
Zn ×48 at 0.3750 0.3750 0.7391
Zn ×96 at 0.1748 0.8094 0.8094
Ru ×16 at 0.5000 0.7500 0.2500
Volume 356.2 Å³ per formula unit, formation energy -3.82 eV per formula unit
Same arrangement of atoms: LaNi2Cd20, SmNi2Cd20, YNi2Cd20, PrNi2Cd20